Relaxed crystal structures (calculated, machine-learned potential, ±1.5 kcal/mol per atom)

Tm3Co11B4
Space group P6/mmm (No. 191), 18 atoms in the conventional cell
Cell: a = 4.998 Å, c = 9.731 Å
Tm ×1 at 0.0000 0.0000 0.0000; neighbours 18 Co at 2.89–3.18 Å, 2 Tm at 3.33 Å
Tm ×2 at 0.0000 0.0000 0.6579; neighbours 12 Co at 2.85–2.93 Å, 6 B at 2.89 Å, 2 Tm at 3.07–3.33 Å
Co ×2 at 0.6667 0.3333 0.0000; neighbours 9 Co at 2.44–2.89 Å, 3 Tm at 2.89 Å
Co ×3 at 0.5000 0.5000 0.5000; neighbours 4 B at 2.05 Å, 6 Co at 2.50–2.90 Å, 4 Tm at 2.93 Å
Co ×6 at 0.5000 0.5000 0.7984; neighbours 2 B at 2.04 Å, 7 Co at 2.44–2.90 Å, 4 Tm at 2.85–3.18 Å
B ×4 at 0.6667 0.3333 0.6501; neighbours 6 Co at 2.04 Å, 3 Tm at 2.89 Å
Volume 210.5 Å³ per formula unit, formation energy -146 kcal/mol
Same arrangement of atoms: Dy3Co11B4, Lu3Co11B4, Er3Co11B4, Tb3Co11B4

---

TmCo3B2
Space group P6/mmm (No. 191), 6 atoms in the conventional cell
Cell: a = 4.973 Å, c = 3.000 Å
Tm ×1 at 0.0000 0.0000 0.0000; neighbours 6 B at 2.87 Å, 12 Co at 2.90 Å, 2 Tm at 3.00 Å
Co ×3 at 0.5000 0.0000 0.5000; neighbours 4 B at 2.08 Å, 6 Co at 2.49–3.00 Å, 4 Tm at 2.90 Å
B ×2 at 0.3333 0.6667 0.0000; neighbours 6 Co at 2.08 Å, 3 Tm at 2.87 Å
Volume 64.2 Å³ per formula unit, formation energy -66 kcal/mol
Same arrangement of atoms: ScCo3B2, GdRh3B2, DyCo3B2, UIr3B2

---

U2Co21B6
Space group Fm-3m (No. 225), 116 atoms in the conventional cell
Cell: a = 10.590 Å
U ×8 at 0.2500 0.7500 0.2500; neighbours 16 Co at 2.45–2.92 Å
Co ×4 at 0.0000 0.5000 0.0000; neighbours 12 Co at 2.52 Å
Co ×32 at 0.8835 0.8835 0.8835; neighbours 3 B at 2.09 Å, 1 U at 2.45 Å, 9 Co at 2.47–2.65 Å
Co ×48 at 0.1685 0.0000 0.6685; neighbours 2 B at 2.11 Å, 10 Co at 2.44–2.65 Å, 2 U at 2.92 Å
B ×24 at 0.0000 0.7740 0.0000; neighbours 8 Co at 2.09 Å
Volume 296.9 Å³ per formula unit, formation energy -159 kcal/mol
Same arrangement of atoms: V2Ni21B6, Ni21Ga2B6, Cr21Mo2C6, Lu2Ni21B6

---

UCo4B
Space group P6/mmm (No. 191), 12 atoms in the conventional cell
Cell: a = 4.884 Å, c = 6.944 Å
U ×1 at 0.0000 0.0000 0.0000; neighbours 18 Co at 2.82–3.16 Å, 8 U at 3.47–4.88 Å
U ×1 at 0.0000 0.0000 0.5000; neighbours 6 B at 2.82 Å, 12 Co at 2.85 Å, 8 U at 3.47–4.88 Å
Co ×2 at 0.3333 0.6667 0.0000; neighbours 9 Co at 2.45–2.82 Å, 3 U at 2.82 Å
Co ×6 at 0.5000 0.0000 0.7120; neighbours 2 B at 2.04 Å, 7 Co at 2.44–2.94 Å, 4 U at 2.85–3.16 Å
B ×2 at 0.3333 0.6667 0.5000; neighbours 6 Co at 2.04 Å, 3 U at 2.82 Å
Volume 71.7 Å³ per formula unit, formation energy -39 kcal/mol
Same arrangement of atoms: CeCo4B, CeNi4B, LaNi4B, PrNi4B

---

UCo4B4
Space group P4_2/nmc (No. 137), 18 atoms in the conventional cell, origin choice 2
Cell: a = 5.003 Å, c = 6.993 Å
U ×2 at 0.2500 0.7500 0.7500; neighbours 12 Co at 2.83–2.96 Å, 12 B at 2.87–2.90 Å
Co ×8 at 0.7500 0.5004 0.8873; neighbours 5 B at 2.07–2.11 Å, 6 Co at 2.50–2.96 Å, 3 U at 2.83–2.96 Å
B ×8 at 0.7500 0.5775 0.5913; neighbours 1 B at 1.73 Å, 5 Co at 2.07–2.11 Å, 3 U at 2.87–2.90 Å
Volume 87.5 Å³ per formula unit, formation energy -86 kcal/mol
Same arrangement of atoms: HoRh4B4, GdCo4B4, ErRh4B4, TbRh4B4

---

UCoB4
Space group Pbam (No. 55), 24 atoms in the conventional cell
Cell: a = 5.886 Å, b = 11.411 Å, c = 3.371 Å
U ×4 at 0.6271 0.8497 0.0000; neighbours 14 B at 2.57–2.69 Å, 4 Co at 2.99–3.06 Å, 5 U at 3.37–3.74 Å
Co ×4 at 0.6317 0.5876 0.0000; neighbours 10 B at 2.22–2.28 Å, 3 Co at 2.53–3.37 Å, 4 U at 2.99–3.06 Å
B ×4 at 0.7834 0.6865 0.5000; neighbours 3 B at 1.78–1.82 Å, 2 Co at 2.22 Å, 4 U at 2.66 Å
B ×4 at 0.8644 0.5336 0.5000; neighbours 3 B at 1.74–1.81 Å, 2 Co at 2.26 Å, 4 U at 2.65–2.69 Å
B ×4 at 0.8867 0.9537 0.5000; neighbours 3 B at 1.70–1.74 Å, 4 Co at 2.27 Å, 2 U at 2.57 Å
B ×4 at 0.9741 0.8080 0.5000; neighbours 3 B at 1.74–1.82 Å, 2 Co at 2.26 Å, 4 U at 2.62–2.69 Å
Volume 56.6 Å³ per formula unit, formation energy -80 kcal/mol

---

VCoB3
Space group Cmcm (No. 63), 20 atoms in the conventional cell
Cell: a = 3.015 Å, b = 17.449 Å, c = 2.971 Å
V ×4 at 0.5000 0.0743 0.2500; neighbours 12 B at 2.29–2.36 Å, 2 Co at 2.71 Å, 6 V at 2.97–3.02 Å
Co ×4 at 0.0000 0.2958 0.2500; neighbours 7 B at 2.05–2.16 Å, 8 Co at 2.65–3.02 Å, 2 V at 2.71 Å
B ×4 at 0.5000 0.3756 0.2500; neighbours 3 B at 1.74–1.76 Å, 2 Co at 2.05 Å, 4 V at 2.29 Å
B ×4 at 0.5000 0.4751 0.2500; neighbours 3 B at 1.72–1.74 Å, 6 V at 2.29 Å
B ×4 at 0.5000 0.3216 0.7500; neighbours 2 B at 1.76 Å, 5 Co at 2.05–2.16 Å, 2 V at 2.36 Å
Volume 39.1 Å³ per formula unit, formation energy -67 kcal/mol

---

V2Co21B6
Space group Fm-3m (No. 225), 116 atoms in the conventional cell
Cell: a = 10.388 Å
V ×8 at 0.7500 0.2500 0.7500; neighbours 16 Co at 2.35–2.85 Å
Co ×4 at 0.0000 0.5000 0.0000; neighbours 12 Co at 2.49 Å
Co ×32 at 0.3806 0.3806 0.1194; neighbours 3 B at 2.07 Å, 1 V at 2.35 Å, 9 Co at 2.48–2.57 Å
Co ×48 at 0.6697 0.1697 0.0000; neighbours 2 B at 2.08 Å, 10 Co at 2.36–2.57 Å, 2 V at 2.85 Å
B ×24 at 0.0000 0.0000 0.2245; neighbours 8 Co at 2.07 Å
Volume 280.2 Å³ per formula unit, formation energy -141 kcal/mol
Same arrangement of atoms: Co21B6Sb2, V2Ni21B6, Ni21Ga2B6, Ti2Ni21B6